Polymorphs of CsMg6Zn (computed, from a machine-learned potential, ±1.2 kcal/mol)

a) P1, 215.0 Å³ per formula unit, relative energy 0.0 kcal/mol; a = 3.231 Å, b = 7.604 Å, c = 9.586 Å, α = 109.9 °, β = 92.7 °, γ = 101.8 °
   Cs (0.806, 0.674, 0.882): 2 Cs at 3.23 Å, 14 Mg at 3.75–4.57 Å, 2 Zn at 3.99–4.52 Å
   Mg (0.232, 0.979, 0.298): 2 Zn at 2.96–3.16 Å, 8 Mg at 3.02–3.23 Å, 2 Cs at 3.88–4.57 Å
   Mg (0.144, 0.804, 0.542): 2 Zn at 2.94–3.02 Å, 8 Mg at 3.06–3.31 Å, 2 Cs at 3.85–4.31 Å
   Mg (0.819, 0.216, 0.139): 9 Mg at 3.12–3.34 Å, 2 Cs at 4.00–4.53 Å
   Mg (0.394, 0.405, 0.476): 2 Zn at 2.91–2.94 Å, 7 Mg at 3.02–3.34 Å, 2 Cs at 3.75–4.45 Å
   Mg (0.293, 0.167, 0.841): 2 Zn at 2.82–2.99 Å, 5 Mg at 3.12–3.25 Å, 4 Cs at 3.75–4.52 Å
   Mg (0.515, 0.600, 0.238): 9 Mg at 3.08–3.23 Å, 2 Cs at 3.78–4.28 Å
   Zn (0.798, 0.156, 0.585): 8 Mg at 2.82–3.16 Å, 2 Cs at 3.99–4.52 Å
b) Amm2, 269.2 Å³ per formula unit, relative energy 14.5 kcal/mol; a = 4.879 Å, b = 6.146 Å, c = 17.952 Å
   Cs (0.500, 0.000, 0.710): 8 Mg at 4.03–4.34 Å, 2 Zn at 4.05 Å, 2 Cs at 4.88 Å
   Mg (0.500, 0.256, 0.935): 1 Zn at 2.79 Å, 8 Mg at 3.00–3.15 Å, 1 Cs at 4.34 Å
   Mg (0.000, 0.748, 0.546): 2 Zn at 2.89 Å, 6 Mg at 3.04–3.44 Å, 2 Cs at 4.13 Å
   Mg (0.000, 0.500, 0.875): 8 Mg at 3.06–3.44 Å
   Mg (0.000, 0.000, 0.888): 8 Mg at 3.02–3.20 Å, 2 Cs at 4.03 Å
   Zn (0.500, 0.500, 0.563): 6 Mg at 2.79–2.89 Å, 2 Cs at 4.05 Å

* * *

Polymorphs of CsMgAlMo2O8 (±8 kJ/mol)

a) P1, 195.9 Å³ per formula unit, energy above the lowest 0.0 kJ/mol
   Cs: 12 O at 2.92–3.90 Å
   Mg: 4 O at 1.92–2.04 Å
   Al: 6 O at 1.83–2.04 Å
   Mo: 4 to 5 O at 1.78–2.31 Å
   O: 1 to 2 Mo at 1.78–2.31 Å, 0 to 1 Mg at 1.92–2.04 Å, 1 to 3 Cs at 2.92–3.90 Å, 0 to 1 Al at 1.83–2.04 Å
b) P3m1, 230.9 Å³ per formula unit, energy above the lowest 271.0 kJ/mol
   Cs: 12 O at 3.20–3.86 Å
   Mg: 1 O at 2.20 Å
   Al: 6 O at 1.86–1.92 Å
   Mo: 4 O at 1.74–1.78 Å
   O: 1 Mo at 1.74–1.78 Å, 0 to 1 Mg at 2.20 Å, 1 to 3 Cs at 3.20–3.86 Å, 0 to 1 Al at 1.86–1.92 Å

* * *

Polymorphs of CsMgFeS2O8

A) P1, 210.9 Å³ per formula unit, energy above the lowest 129.3 kJ/mol; a = 4.955 Å, b = 4.964 Å, c = 9.878 Å, α = 89.7 °, β = 89.6 °, γ = 60.2 °
   Cs: 9 O at 3.01–3.85 Å
   Mg: 3 O at 2.08 Å
   Fe: 6 O at 2.02–2.31 Å
   S: 4 O at 1.45–1.49 Å
   O: 1 S at 1.45–1.49 Å, 0 to 1 Fe at 2.02–2.31 Å, 0 to 3 Cs at 3.01–3.85 Å, 0 to 1 Mg at 2.08 Å
B) P1, 223.2 Å³ per formula unit, energy above the lowest 0.0 kJ/mol; a = 5.102 Å, b = 5.240 Å, c = 9.504 Å, α = 86.9 °, β = 87.8 °, γ = 61.6 °
   Cs: 9 O at 3.09–3.64 Å
   Mg: 4 O at 1.94–1.96 Å
   Fe: 3 O at 1.92–2.07 Å
   S: 4 O at 1.44–1.52 Å
   O: 1 S at 1.44–1.52 Å, 0 to 1 Mg at 1.94–1.96 Å, 0 to 3 Cs at 3.09–3.64 Å, 0 to 1 Fe at 1.92–2.07 Å

* * *

Polymorphs of CsMn2P6O18 (±4 kcal/mol)

1) P-1, 382.9 Å³ per formula unit, energy above the lowest 0.0 kcal/mol
   Cs: 12 O at 3.23–3.94 Å
   Mn: 6 O at 1.90–2.24 Å
   P: 4 O at 1.47–1.61 Å
   O: 1 to 2 P at 1.47–1.61 Å, 0 to 1 Mn at 1.90–2.24 Å, 0 to 2 Cs at 3.23–3.94 Å

2) P1, 397.7 Å³ per formula unit, energy above the lowest 4.7 kcal/mol
   Cs: 14 O at 3.09–4.04 Å
   Mn: 6 O at 1.91–2.17 Å
   P: 4 O at 1.47–1.61 Å
   O: 1 to 2 P at 1.47–1.61 Å, 0 to 2 Cs at 3.09–4.04 Å, 0 to 1 Mn at 1.91–2.17 Å

* * *

Polymorphs of CsMnH24S2O20 (±30 kJ/mol)

a) Pbca, 466.7 Å³ per formula unit, energy above the lowest 0.0 kJ/mol; a = 12.243 Å, b = 12.301 Å, c = 12.397 Å
   Cs: 12 O at 3.26–3.54 Å
   Mn: 6 O at 1.92–2.11 Å
   H: 1 O at 0.97–1.01 Å
   S: 4 O at 1.47 Å
   O: 0 to 1 S at 1.47 Å, 0 to 1 Cs at 3.26–3.54 Å, 0 to 2 H at 0.97–1.01 Å, 0 to 1 Mn at 1.92–2.11 Å
b) P-1, 466.8 Å³ per formula unit, energy above the lowest 0.8 kJ/mol; a = 12.285 Å, b = 12.285 Å, c = 12.372 Å, α = 90.2 °, β = 90.0 °, γ = 90.3 °
   Cs: 12 to 14 O at 3.19–4.04 Å
   Mn: 6 O at 1.92–2.11 Å
   H: 1 O at 0.97–1.01 Å
   S: 4 O at 1.47 Å
   O: 0 to 1 S at 1.47 Å, 0 to 1 Cs at 3.19–4.04 Å, 0 to 2 H at 0.97–1.01 Å, 0 to 1 Mn at 1.92–2.11 Å

* * *

Polymorphs of CsMo2P3O13 (±3 kcal/mol)

a) P1, 284.4 Å³ per formula unit, energy above the lowest 1.4 kcal/mol
   Cs: 13 O at 2.93–4.00 Å
   Mo: 6 O at 1.66–2.19 Å
   P: 4 O at 1.50–1.60 Å
   O: 0 to 2 P at 1.50–1.60 Å, 0 to 1 Mo at 1.66–2.19 Å, 0 to 2 Cs at 2.93–4.00 Å
b) P2_1, 290.4 Å³ per formula unit, energy above the lowest 0.0 kcal/mol
   Cs: 13 to 15 O at 2.95–4.06 Å
   Mo: 6 O at 1.66–2.24 Å
   P: 4 O at 1.50–1.62 Å
   O: 0 to 2 P at 1.50–1.62 Å, 0 to 1 Mo at 1.66–2.24 Å, 0 to 2 Cs at 2.95–4.06 Å
c) P2/c, 274.0 Å³ per formula unit, energy above the lowest 1.4 kcal/mol
   Cs: 16 O at 3.17–3.92 Å
   Mo: 6 O at 1.67–2.18 Å
   P: 4 O at 1.50–1.60 Å
   O: 0 to 2 P at 1.50–1.60 Å, 0 to 1 Mo at 1.67–2.18 Å, 0 to 2 Cs at 3.17–3.92 Å